## Crystal structures (calculated, ±0.03 eV/atom)

LiPbFeO3
Space group R3m (No. 160), 18 atoms in the conventional cell
Cell: a = 5.576 Å, c = 7.770 Å
Li ×3 at 0.3333 0.6667 0.8981
Fe ×3 at 0.3333 0.6667 0.1964
Pb ×3 at 0.3333 0.6667 0.5715
O ×9 at 0.5005 0.4995 0.0277
Volume 69.7 Å³ per formula unit, formation energy -1.422 eV/atom
Same arrangement of atoms: LiPbRuO3

LiFeS2O8
Space group P1 (No. 1), 36 atoms in the conventional cell
Cell: a = 8.207 Å, b = 8.210 Å, c = 8.798 Å, α = 117.45 °, β = 90.03 °, γ = 119.92 °
Li ×1 at 0.6476 0.2896 0.9417
Li ×1 at 0.5679 0.3786 0.6343
Li ×1 at 0.8154 0.0669 0.6326
Fe ×1 at 0.8530 0.6906 0.5319
Fe ×1 at 0.3567 0.7147 0.0699
Fe ×1 at 0.1520 0.3033 0.4437
S ×1 at 0.2459 0.2085 0.7493
S ×1 at 0.9676 0.5108 0.7483
S ×1 at 0.5411 0.7811 0.7438
S ×1 at 0.4596 0.2049 0.2501
S ×1 at 0.0406 0.4968 0.2383
S ×1 at 0.7485 0.7942 0.2501
O ×1 at 0.7045 0.5983 0.0909
O ×1 at 0.5075 0.1992 0.0937
O ×1 at 0.0324 0.0287 0.6877
O ×1 at 0.9033 0.3676 0.0649
O ×1 at 0.2897 0.2655 0.6079
O ×1 at 0.3711 0.1433 0.7734
O ×1 at 0.7702 0.4017 0.7639
O ×1 at 0.9969 0.6562 0.6833
O ×1 at 0.6362 0.9925 0.7581
O ×1 at 0.3236 0.2763 0.2938
O ×1 at 0.6408 0.3656 0.4116
O ×1 at 0.0083 0.6660 0.3715
O ×1 at 0.9852 0.3274 0.6154
O ×1 at 0.3491 0.6249 0.6036
O ×1 at 0.6672 0.6929 0.6944
O ×1 at 0.3714 0.9907 0.2365
O ×1 at 0.0191 0.3538 0.3054
O ×1 at 0.2460 0.6213 0.2376
O ×1 at 0.6193 0.8648 0.2334
O ×1 at 0.7199 0.7629 0.4069
O ×1 at 0.1181 0.6427 0.9190
O ×1 at 0.9550 0.9809 0.3053
O ×1 at 0.5133 0.8007 0.9142
O ×1 at 0.2763 0.4015 0.9130
Volume 145.0 Å³ per formula unit, formation energy -1.741 eV/atom

Li2FeS2O8
Space group Pbca (No. 61), 104 atoms in the conventional cell
Cell: a = 9.151 Å, b = 13.555 Å, c = 9.219 Å
Li ×8 at 0.7797 0.1256 0.9665
Li ×8 at 0.0459 0.1278 0.7761
Fe ×8 at 0.8983 0.3763 0.8596
S ×8 at 0.9290 0.7719 0.9271
S ×8 at 0.3121 0.0093 0.8384
O ×8 at 0.3009 0.0239 0.9961
O ×8 at 0.0006 0.1546 0.9804
O ×8 at 0.5386 0.1694 0.9743
O ×8 at 0.7681 0.7787 0.9319
O ×8 at 0.2679 0.4164 0.8123
O ×8 at 0.0342 0.4975 0.7926
O ×8 at 0.9820 0.7788 0.7763
O ×8 at 0.2520 0.0928 0.7569
Volume 142.9 Å³ per formula unit, formation energy -1.913 eV/atom

Li2FeS2O8
Space group P2_1/c (No. 14), 26 atoms in the conventional cell
Cell: a = 4.963 Å, b = 8.121 Å, c = 8.759 Å, β = 121.80 °
Li ×4 at 0.5097 0.8676 0.1019
Fe ×2 at 0.5000 0.5000 0.0000
S ×4 at 0.8371 0.1969 0.3032
O ×4 at 0.6803 0.0829 0.1526
O ×4 at 0.7025 0.3643 0.2484
O ×4 at 0.7904 0.1482 0.4497
O ×4 at 0.1806 0.1995 0.3725
Volume 150.0 Å³ per formula unit, formation energy -1.915 eV/atom